Relaxed crystal structures (computed, machine-learned potential, ±1.2 kcal/mol per atom)

### EuAuGa
Space group C2/m (No. 12), 12 atoms in the conventional cell
Cell: a = 10.590 Å, b = 4.600 Å, c = 7.505 Å, β = 132.62 °
Eu ×4 at 0.0516 0.5000 0.3120
Ga ×4 at 0.3383 0.5000 0.9022
Au ×4 at 0.1768 0.0000 0.7346
Volume 67.2 Å³ per formula unit, formation energy -46 kcal/mol

---

### Fe5O3F7
Space group P1 (No. 1), 30 atoms in the conventional cell
Cell: a = 4.665 Å, b = 4.682 Å, c = 15.434 Å, α = 90.34 °, β = 90.80 °, γ = 90.57 °
Fe ×1 at 0.0360 0.9667 0.9943
Fe ×1 at 0.9953 0.9960 0.8000
Fe ×1 at 0.9749 0.9758 0.6030
Fe ×1 at 0.9813 0.9816 0.4017
Fe ×1 at 0.9568 0.0252 0.2054
Fe ×1 at 0.4566 0.4664 0.9086
Fe ×1 at 0.5181 0.5230 0.4978
Fe ×1 at 0.5243 0.5203 0.7019
Fe ×1 at 0.5319 0.5221 0.2914
Fe ×1 at 0.4961 0.4953 0.1000
O ×1 at 0.8130 0.8145 0.6989
O ×1 at 0.8158 0.8193 0.4979
O ×1 at 0.8035 0.8218 0.3009
O ×1 at 0.6912 0.3167 0.2005
O ×1 at 0.2987 0.6721 0.0019
O ×1 at 0.1902 0.1700 0.9022
F ×1 at 0.7850 0.7679 0.9062
F ×1 at 0.8088 0.8125 0.1009
F ×1 at 0.7060 0.2668 0.9988
F ×1 at 0.6839 0.3034 0.8087
F ×1 at 0.7171 0.3079 0.5977
F ×1 at 0.7092 0.3145 0.3926
F ×1 at 0.3005 0.6768 0.8070
F ×1 at 0.3055 0.7157 0.5979
F ×1 at 0.3077 0.7098 0.3911
F ×1 at 0.2840 0.7223 0.2044
F ×1 at 0.2098 0.2098 0.4928
F ×1 at 0.2138 0.2112 0.6909
F ×1 at 0.1837 0.1764 0.1029
F ×1 at 0.2016 0.2181 0.3018
Volume 168.5 Å³ per formula unit, formation energy -766 kcal/mol

---

### CuGa2S2O2
Space group Fmm2 (No. 42), 28 atoms in the conventional cell
Cell: a = 6.169 Å, b = 7.155 Å, c = 10.284 Å
Ga ×8 at 0.2500 0.7500 0.1964
Cu ×4 at 0.0000 0.5000 0.4139
S ×8 at 0.2334 0.5000 0.0552
O ×8 at 0.5000 0.2309 0.2913
Volume 113.5 Å³ per formula unit, formation energy -184 kcal/mol